Relaxed crystal structures (calculated, ±0.05 eV/atom)

### Mg3Si2
Space group P-1 (No. 2), 10 atoms in the conventional cell
Cell: a = 5.259 Å, b = 5.535 Å, c = 7.075 Å, α = 92.34 °, β = 98.23 °, γ = 107.59 °
Mg ×2; neighbours 4 Si at 2.78–2.84 Å, 8 Mg at 2.99–3.52 Å
Mg ×2; neighbours 5 Si at 2.73–2.96 Å, 8 Mg at 3.01–3.52 Å
Mg ×2; neighbours 6 Si at 2.69–2.99 Å, 5 Mg at 3.19–3.45 Å
Si ×2; neighbours 2 Si at 2.39–2.42 Å, 7 Mg at 2.69–2.99 Å
Si ×2; neighbours 1 Si at 2.39 Å, 8 Mg at 2.78–2.96 Å
Volume 96.8 Å³ per formula unit, formation energy -0.012 eV/atom

### MgSi
Space group P-1 (No. 2), 12 atoms in the conventional cell
Cell: a = 4.260 Å, b = 5.586 Å, c = 10.288 Å, α = 104.08 °, β = 93.12 °, γ = 109.39 °
Mg ×2; neighbours 5 Si at 2.78–3.03 Å, 6 Mg at 3.20–3.48 Å
Mg ×2; neighbours 7 Si at 2.64–2.90 Å, 4 Mg at 3.06–3.29 Å
Mg ×2; neighbours 6 Si at 2.73–3.05 Å, 6 Mg at 3.06–3.30 Å
Si ×2; neighbours 3 Si at 2.49–2.60 Å, 6 Mg at 2.81–3.05 Å
Si ×2; neighbours 4 Si at 2.49–2.60 Å, 5 Mg at 2.74–2.89 Å
Si ×2; neighbours 1 Si at 2.40 Å, 7 Mg at 2.64–3.03 Å
Volume 36.9 Å³ per formula unit, formation energy 0.087 eV/atom

### Mg3Si4
Space group P1 (No. 1), 14 atoms in the conventional cell
Cell: a = 6.453 Å, b = 6.530 Å, c = 7.015 Å, α = 72.20 °, β = 69.18 °, γ = 80.01 °
Mg ×1; neighbours 3 Si at 2.71–2.77 Å, 5 Mg at 3.17–3.47 Å
Mg ×1; neighbours 7 Si at 2.64–2.95 Å, 3 Mg at 3.13–3.47 Å
Mg ×1; neighbours 6 Si at 2.73–2.93 Å, 6 Mg at 3.13–3.43 Å
Mg ×1; neighbours 5 Si at 2.72–3.11 Å, 4 Mg at 3.17–3.34 Å
Mg ×1; neighbours 7 Si at 2.72–3.11 Å, 5 Mg at 3.23–3.37 Å
Mg ×1; neighbours 6 Si at 2.76–3.01 Å, 5 Mg at 3.15–3.43 Å
Si ×1; neighbours 4 Si at 2.37–2.42 Å, 3 Mg at 2.93–3.01 Å
Si ×1; neighbours 3 Si at 2.38–2.47 Å, 4 Mg at 2.64–2.97 Å
Si ×1; neighbours 2 Si at 2.42–2.47 Å, 4 Mg at 2.69–2.84 Å
Si ×1; neighbours 2 Si at 2.41–2.44 Å, 5 Mg at 2.74–3.11 Å
Si ×1; neighbours 2 Si at 2.37–2.47 Å, 6 Mg at 2.71–2.95 Å
Si ×1; neighbours 2 Si at 2.40–2.43 Å, 5 Mg at 2.77–2.81 Å
Si ×1; neighbours 3 Si at 2.39–2.44 Å, 3 Mg at 2.76–2.94 Å
Si ×1; neighbours 4 Si at 2.38–2.47 Å, 4 Mg at 2.78–3.11 Å
Volume 131.2 Å³ per formula unit, formation energy 0.101 eV/atom

### Mg4Si7
Space group Pm (No. 6), 22 atoms in the conventional cell
Cell: a = 6.978 Å, b = 3.912 Å, c = 14.795 Å, β = 100.51 °
Mg ×1; neighbours 7 Si at 2.71–3.05 Å, 3 Mg at 3.17–3.35 Å
Mg ×1; neighbours 4 Si at 2.69–2.88 Å, 8 Mg at 3.06–3.36 Å
Mg ×1; neighbours 6 Si at 2.79–2.95 Å, 2 Mg at 3.36 Å
Mg ×1; neighbours 6 Si at 2.83–3.05 Å, 5 Mg at 3.16–3.46 Å
Mg ×1; neighbours 10 Si at 2.80–3.10 Å, 3 Mg at 3.29–3.35 Å
Mg ×1; neighbours 7 Si at 2.61–3.06 Å, 2 Mg at 3.17 Å
Mg ×1; neighbours 8 Si at 2.72–2.97 Å, 4 Mg at 3.16–3.46 Å
Mg ×1; neighbours 8 Si at 2.78–3.02 Å, 3 Mg at 3.06–3.40 Å
Si ×1; neighbours 4 Si at 2.40–2.48 Å, 2 Mg at 2.86 Å
Si ×1; neighbours 2 Si at 2.40 Å, 5 Mg at 2.72–2.80 Å
Si ×1; neighbours 2 Si at 2.44 Å, 3 Mg at 2.71–3.06 Å
Si ×1; neighbours 3 Si at 2.34–2.42 Å, 2 Mg at 2.89–2.92 Å
Si ×1; neighbours 2 Si at 2.35–2.40 Å, 7 Mg at 2.75–2.92 Å
Si ×1; neighbours 2 Si at 2.40 Å, 7 Mg at 2.75–2.97 Å
Si ×1; neighbours 3 Si at 2.36–2.42 Å, 2 Mg at 2.83 Å
Si ×1; neighbours 4 Si at 2.39–2.62 Å, 5 Mg at 2.91–2.96 Å
Si ×1; neighbours 3 Si at 2.48 Å, 6 Mg at 2.87–3.02 Å
Si ×1; neighbours 3 Si at 2.34–2.39 Å, 2 Mg at 2.61–2.95 Å
Si ×1; neighbours 2 Si at 2.36–2.40 Å, 5 Mg at 2.69–2.79 Å
Si ×1; neighbours 4 Si at 2.48–2.62 Å, 5 Mg at 3.05 Å
Si ×1; neighbours 4 Si at 2.35–2.49 Å, 3 Mg at 2.90–3.10 Å
Si ×1; neighbours 4 Si at 2.39–2.41 Å, 2 Mg at 2.91 Å
Volume 198.5 Å³ per formula unit, formation energy 0.137 eV/atom

### MgSi
Space group Cm (No. 8), 24 atoms in the conventional cell
Cell: a = 9.349 Å, b = 3.946 Å, c = 12.817 Å, β = 109.71 °
Mg ×2; neighbours 4 Si at 2.73–2.83 Å, 6 Mg at 3.09–3.35 Å
Mg ×2; neighbours 7 Si at 2.70–2.92 Å, 4 Mg at 3.09–3.22 Å
Mg ×2; neighbours 8 Si at 2.74–3.11 Å, 5 Mg at 3.22–3.40 Å
Mg ×2; neighbours 5 Si at 2.63–2.89 Å, 5 Mg at 3.32–3.40 Å
Mg ×2; neighbours 5 Si at 2.74–2.85 Å, 6 Mg at 3.09–3.20 Å
Mg ×2; neighbours 6 Si at 2.67–2.97 Å, 6 Mg at 3.18–3.35 Å
Si ×2; neighbours 3 Si at 2.49–2.52 Å, 3 Mg at 2.69–2.97 Å
Si ×2; neighbours 2 Si at 2.59 Å, 6 Mg at 2.81–2.97 Å
Si ×2; neighbours 1 Si at 2.49 Å, 7 Mg at 2.67–2.81 Å
Si ×2; neighbours 2 Si at 2.59 Å, 7 Mg at 2.78–3.06 Å
Si ×2; neighbours 3 Si at 2.44–2.52 Å, 6 Mg at 2.63–3.11 Å
Si ×2; neighbours 1 Si at 2.44 Å, 6 Mg at 2.69–2.78 Å
Volume 37.1 Å³ per formula unit, formation energy 0.083 eV/atom

### Mg7Si4
Space group P1 (No. 1), 22 atoms in the conventional cell
Cell: a = 5.540 Å, b = 6.180 Å, c = 13.177 Å, α = 79.96 °, β = 81.34 °, γ = 80.44 °
Mg ×1; neighbours 4 Si at 2.75–2.80 Å, 7 Mg at 3.01–3.49 Å
Mg ×1; neighbours 4 Si at 2.80–3.06 Å, 8 Mg at 3.18–3.49 Å
Mg ×1; neighbours 4 Si at 2.73–2.85 Å, 9 Mg at 3.10–3.39 Å
Mg ×1; neighbours 5 Si at 2.76–2.97 Å, 6 Mg at 3.10–3.36 Å
Mg ×1; neighbours 4 Si at 2.75–3.02 Å, 8 Mg at 2.99–3.39 Å
Mg ×1; neighbours 3 Si at 2.69–2.91 Å, 7 Mg at 3.01–3.44 Å
Mg ×1; neighbours 4 Si at 2.68–2.92 Å, 7 Mg at 3.01–3.25 Å
Mg ×1; neighbours 4 Si at 2.75–2.87 Å, 8 Mg at 3.07–3.48 Å
Mg ×1; neighbours 4 Si at 2.67–3.06 Å, 8 Mg at 3.18–3.52 Å
Mg ×1; neighbours 4 Si at 2.68–2.93 Å, 7 Mg at 3.00–3.52 Å
Mg ×1; neighbours 3 Si at 2.75–3.00 Å, 7 Mg at 3.01–3.31 Å
Mg ×1; neighbours 4 Si at 2.72–2.78 Å, 6 Mg at 2.99–3.44 Å
Mg ×1; neighbours 5 Si at 2.71–3.11 Å, 7 Mg at 3.11–3.45 Å
Mg ×1; neighbours 3 Si at 2.72–2.82 Å, 9 Mg at 3.07–3.39 Å
Si ×1; neighbours 2 Si at 2.42–2.45 Å, 7 Mg at 2.68–3.11 Å
Si ×1; neighbours 1 Si at 2.49 Å, 7 Mg at 2.67–3.06 Å
Si ×1; neighbours 1 Si at 2.49 Å, 8 Mg at 2.72–3.03 Å
Si ×1; neighbours 2 Si at 2.45–2.48 Å, 5 Mg at 2.68–3.02 Å
Si ×1; neighbours 2 Si at 2.42–2.48 Å, 7 Mg at 2.70–2.95 Å
Si ×1; neighbours 1 Si at 2.47 Å, 8 Mg at 2.71–2.94 Å
Si ×1; neighbours 1 Si at 2.47 Å, 8 Mg at 2.72–2.97 Å
Si ×1; neighbours 2 Si at 2.45 Å, 5 Mg at 2.69–2.98 Å
Volume 217.3 Å³ per formula unit, formation energy 0.024 eV/atom